## Lowest-energy products of mixtures of solids, 0 K (computed)

CsF + Fe: no products of lower energy found
K2S + MgS: no products of lower energy found
2 EuBr3 + 3 Ba ⟶ 2 Eu + 3 BaBr2   -775 ± 20 kJ/mol
3 Ho2S3 + La2S3 ⟶ 2 LaHo3S6   -47 ± 40 kJ/mol

3 SnCl4 + 4 Tl = 2 SnCl2 + 2 TlCl + Tl2SnCl6
Formation energies (kcal/mol): SnCl4 -130.8; Tl 0.0; SnCl2 -79.8; TlCl -48.4; Tl2SnCl6 -248.3.
ΔE = 2×(-79.8) + 2×(-48.4) + 1×(-248.3) − 3×(-130.8) − 4×(0.0) ≈ -112 ± 9 kcal/mol

YBr3 + WBr6: no products of lower energy found

GaCl3 + VCl5: no products of lower energy found

3 TaCl5 + 5 Tb = 3 Ta + 5 TbCl3
Formation energies (kcal/mol): TaCl5 -208.6; Tb 0.0; Ta 0.0; TbCl3 -242.0.
ΔE = 3×(0.0) + 5×(-242.0) − 3×(-208.6) − 5×(0.0) ≈ -584 ± 10 kcal/mol

BeTe + Y2Te3: no products of lower energy found

ErF3 + Ag: no products of lower energy found

3 WCl4 + 4 Eu = W + 4 EuCl2 + 2 WCl2
Formation energies (kcal/mol): WCl4 -111.6; Eu 0.0; W 0.0; EuCl2 -197.3; WCl2 -58.2.
ΔE = 1×(0.0) + 4×(-197.3) + 2×(-58.2) − 3×(-111.6) − 4×(0.0) ≈ -571 ± 9 kcal/mol

RuSe2 + Li2Se: no products of lower energy found